# Reactions of BaO with oxides of group 14 (computed, machine-learned potential, ±8 kJ/mol)

| element | reaction | reaction energy per formula unit formed (kJ/mol) |
| --- | --- | --- |
| C | CO2 + BaO ⟶ BaCO3 | -249 |
| Si | SiO2 + BaO ⟶ BaSiO3 | -158 |
| Ge | GeO2 + BaO ⟶ BaGeO3 | -140 |
| Sn | SnO2 + BaO ⟶ BaSnO3 | -121 |
| Pb | PbO2 + BaO ⟶ BaPbO3 | -122 |

# Reactions of PbO with oxides of group 14 (±0.12 eV)

| element | reaction | energy per formula unit of product (eV) | change in volume (%) |
| --- | --- | --- | --- |
| C | CO2 + 2 PbO ⟶ Pb2CO4 | -0.78 | -11.0 |
| Si | SiO2 + 2 PbO ⟶ Pb2SiO4 | -0.21 | -4.2 |
| Sn | SnO2 + 2 PbO ⟶ Pb2SnO4 | -0.11 | 5.4 |

# Reactions of As2O5 with oxides of the lanthanides (±10 kJ/mol)

{"element": "La", "reaction": "La2O3 + As2O5 = 2 LaAsO4", "reaction energy per formula unit formed (kJ/mol)": "-230", "change in volume (%)": "-0.5"}
{"element": "Ce", "reaction": "Ce2O3 + As2O5 = 2 CeAsO4", "reaction energy per formula unit formed (kJ/mol)": "-212", "change in volume (%)": "-0.4"}
{"element": "Pr", "reaction": "Pr2O3 + As2O5 = 2 PrAsO4", "reaction energy per formula unit formed (kJ/mol)": "-210", "change in volume (%)": "-10.4"}
{"element": "Nd", "reaction": "Nd2O3 + As2O5 = 2 NdAsO4", "reaction energy per formula unit formed (kJ/mol)": "-208", "change in volume (%)": "-10.8"}
{"element": "Sm", "reaction": "Sm2O3 + As2O5 = 2 SmAsO4", "reaction energy per formula unit formed (kJ/mol)": "-200", "change in volume (%)": "-11.1"}
{"element": "Eu", "reaction": "Eu2O3 + As2O5 = 2 EuAsO4", "reaction energy per formula unit formed (kJ/mol)": "-185", "change in volume (%)": "0.0"}
{"element": "Gd", "reaction": "Gd2O3 + As2O5 = 2 GdAsO4", "reaction energy per formula unit formed (kJ/mol)": "-197", "change in volume (%)": "-11.7"}
{"element": "Tb", "reaction": "Tb2O3 + As2O5 = 2 TbAsO4", "reaction energy per formula unit formed (kJ/mol)": "-189", "change in volume (%)": "-0.6"}
{"element": "Dy", "reaction": "Dy2O3 + As2O5 = 2 DyAsO4", "reaction energy per formula unit formed (kJ/mol)": "-189", "change in volume (%)": "-0.8"}
{"element": "Ho", "reaction": "Ho2O3 + As2O5 = 2 HoAsO4", "reaction energy per formula unit formed (kJ/mol)": "-186", "change in volume (%)": "-1.2"}
{"element": "Er", "reaction": "Er2O3 + As2O5 = 2 ErAsO4", "reaction energy per formula unit formed (kJ/mol)": "-185", "change in volume (%)": "-1.4"}
{"element": "Tm", "reaction": "Tm2O3 + As2O5 = 2 TmAsO4", "reaction energy per formula unit formed (kJ/mol)": "-179", "change in volume (%)": "-1.7"}
{"element": "Lu", "reaction": "Lu2O3 + As2O5 = 2 LuAsO4", "reaction energy per formula unit formed (kJ/mol)": "-166", "change in volume (%)": "-2.3"}

# Reactions of Na2O with oxides of group 6 (±0.18 eV)

| element | reaction | reaction energy per formula unit formed (eV) |
| --- | --- | --- |
| Cr | 2 CrO3 + Na2O ⟶ Na2Cr2O7 | -4.05 |
| Mo | 2 MoO3 + Na2O ⟶ Na2Mo2O7 | -3.54 |
| W | 2 WO3 + Na2O ⟶ Na2W2O7 | -3.16 |